## Sr2MgCrZrO6 polymorphs (calculated, ±7 meV/atom)

1) P1, 159.1 Å³ per formula unit, relative energy 23 meV/atom; a = 5.714 Å, b = 5.761 Å, c = 6.294 Å, α = 91.6 °, β = 115.3 °, γ = 117.6 °
   Sr: 6 to 7 O at 2.40–3.05 Å
   Mg: 4 O at 1.92–1.98 Å
   Zr: 5 O at 1.99–2.11 Å
   Cr: 4 O at 1.99–2.05 Å
   O: 0 to 1 Mg at 1.92–1.98 Å, 0 to 1 Cr at 1.99–2.05 Å, 2 to 3 Sr at 2.40–3.05 Å, 0 to 1 Zr at 1.99–2.11 Å
2) Immm, 161.9 Å³ per formula unit, relative energy 147 meV/atom; a = 5.626 Å, b = 5.690 Å, c = 10.117 Å
   Sr: 8 O at 2.72–3.06 Å
   Mg: 4 O at 1.98 Å
   Zr: 6 O at 2.05–2.11 Å
   Cr: 4 O at 1.95 Å
   O: 0 to 1 Cr at 1.95 Å, 0 to 1 Mg at 1.98 Å, 1 Zr at 2.05–2.11 Å, 2 to 4 Sr at 2.72–3.06 Å
3) C2/m, 154.4 Å³ per formula unit, relative energy 0 meV/atom; a = 11.155 Å, b = 5.559 Å, c = 5.344 Å, β = 111.2 °
   Sr: 7 O at 2.41–3.02 Å
   Mg: 6 O at 2.02–2.22 Å
   Zr: 6 O at 2.02–2.15 Å
   Cr: 4 O at 2.03 Å
   O: 1 Mg at 2.02–2.22 Å, 0 to 1 Cr at 2.03 Å, 1 Zr at 2.02–2.15 Å, 2 to 3 Sr at 2.41–3.02 Å

* * *

## Sr2MgCu3O5 polymorphs (±1.7 kcal/mol)

a) Pmmm, 140.4 Å³ per formula unit, energy above the lowest 0.9 kcal/mol; a = 3.225 Å, b = 3.874 Å, c = 11.239 Å
   Sr: 8 O at 2.52–2.81 Å
   Mg: 4 O at 2.11 Å
   Cu: 3 to 4 O at 1.93–2.12 Å
   O: 2 Cu at 1.93–2.12 Å, 0 to 2 Mg at 2.11 Å, 2 to 4 Sr at 2.52–2.81 Å
b) Pm, 148.6 Å³ per formula unit, energy above the lowest 0.0 kcal/mol; a = 3.472 Å, b = 3.754 Å, c = 11.409 Å, β = 91.5 °
   Sr: 7 to 8 O at 2.49–2.74 Å
   Mg: 3 O at 1.97–2.02 Å
   Cu: 2 to 4 O at 1.83–2.28 Å
   O: 0 to 2 Mg at 1.97–2.02 Å, 1 to 3 Cu at 1.83–2.28 Å, 1 to 4 Sr at 2.49–2.74 Å

* * *

## Sr2MgCu4O6 polymorphs (±7 meV/atom)

1) Cmmm, 164.9 Å³ per formula unit, relative energy 0 meV/atom; a = 3.874 Å, b = 26.217 Å, c = 3.246 Å
   Sr: 8 O at 2.53–2.81 Å
   Mg: 4 O at 2.11 Å
   Cu: 3 to 4 O at 1.90–2.12 Å
   O: 2 to 3 Cu at 1.90–2.12 Å, 2 to 4 Sr at 2.53–2.81 Å, 0 to 2 Mg at 2.11 Å

2) Pm, 197.9 Å³ per formula unit, relative energy 98 meV/atom; a = 3.542 Å, b = 9.741 Å, c = 5.824 Å, β = 99.9 °
   Sr: 5 to 6 O at 2.47–2.78 Å
   Mg: 4 O at 1.94–2.12 Å
   Cu: 2 to 3 O at 1.77–1.92 Å
   O: 1 to 2 Cu at 1.77–1.92 Å, 0 to 2 Mg at 1.94–2.12 Å, 1 to 2 Sr at 2.47–2.78 Å